# Relaxed crystal structures (calculated, machine-learned potential, ±0.07 eV/atom)

### SrCa3Ti4O12
Space group Pm (No. 6), 20 atoms in the conventional cell
Cell: a = 5.413 Å, b = 7.655 Å, c = 5.441 Å, β = 90.01 °
Sr ×1; neighbours 12 O at 2.43–3.15 Å
Ca ×1; neighbours 10 O at 2.37–3.06 Å
Ca ×1; neighbours 10 O at 2.39–3.04 Å
Ca ×1; neighbours 12 O at 2.32–3.11 Å
Ti ×2; neighbours 6 O at 1.88–2.04 Å
Ti ×2; neighbours 6 O at 1.88–2.02 Å
O ×2; neighbours 2 Ti at 1.89–2.02 Å, 2 Ca at 2.37–2.65 Å, 1 Sr at 2.71 Å
O ×2; neighbours 2 Ti at 1.88–2.02 Å, 1 Sr at 2.48 Å, 3 Ca at 2.61–3.06 Å
O ×2; neighbours 2 Ti at 1.89–2.04 Å, 3 Ca at 2.41–2.73 Å, 1 Sr at 3.15 Å
O ×2; neighbours 2 Ti at 1.88–2.02 Å, 2 Ca at 2.39–2.69 Å, 1 Sr at 2.68 Å
O ×1; neighbours 2 Ti at 1.97 Å, 2 Ca at 2.42–3.01 Å, 2 Sr at 2.64–2.85 Å
O ×1; neighbours 2 Ti at 1.96 Å, 2 Ca at 2.43–3.06 Å, 2 Sr at 2.43–3.00 Å
O ×1; neighbours 2 Ti at 1.94 Å, 4 Ca at 2.32–3.11 Å
O ×1; neighbours 2 Ti at 1.93 Å, 4 Ca at 2.42–3.04 Å
Volume 225.4 Å³ per formula unit, formation energy -3.450 eV/atom

### Mg8Y5Cu5
Space group Pmma (No. 51), 36 atoms in the conventional cell
Cell: a = 26.213 Å, b = 3.987 Å, c = 7.385 Å
Y ×4; neighbours 5 Cu at 2.96–3.06 Å, 7 Mg at 3.30–3.43 Å, 5 Y at 3.82–3.99 Å
Y ×2; neighbours 5 Cu at 3.02–3.05 Å, 6 Mg at 3.22–3.33 Å, 6 Y at 3.82–3.99 Å
Y ×4; neighbours 4 Cu at 2.98 Å, 8 Mg at 3.25–3.76 Å, 5 Y at 3.84–3.99 Å
Mg ×4; neighbours 4 Cu at 2.69–2.86 Å, 2 Mg at 3.12–3.15 Å, 6 Y at 3.25–3.33 Å
Mg ×4; neighbours 2 Cu at 2.68 Å, 7 Mg at 3.04–3.20 Å, 3 Y at 3.43–3.76 Å
Mg ×4; neighbours 2 Cu at 2.89–2.91 Å, 6 Mg at 3.08–3.51 Å, 4 Y at 3.30–3.33 Å
Mg ×2; neighbours 4 Cu at 2.69–2.88 Å, 2 Mg at 3.12 Å, 6 Y at 3.22–3.31 Å
Mg ×2; neighbours 2 Cu at 2.82 Å, 6 Mg at 3.04–3.38 Å, 4 Y at 3.45 Å
Cu ×2; neighbours 6 Mg at 2.69 Å, 3 Y at 3.05 Å
Cu ×4; neighbours 5 Mg at 2.68–2.89 Å, 4 Y at 2.98 Å
Cu ×4; neighbours 3 Mg at 2.86–2.91 Å, 6 Y at 2.96–3.02 Å
Volume 385.8 Å³ per formula unit, formation energy -0.180 eV/atom

### Rb2AlInBr6
Space group Fm-3m (No. 225), 40 atoms in the conventional cell
Cell: a = 11.064 Å
Rb ×8; neighbours 12 Br at 3.92 Å
Al ×4; neighbours 6 Br at 2.49 Å
In ×4; neighbours 6 Br at 3.05 Å
Br ×24; neighbours 1 Al at 2.49 Å, 1 In at 3.05 Å, 4 Rb at 3.92 Å
Volume 338.6 Å³ per formula unit, formation energy -1.451 eV/atom
Same arrangement of atoms: K2HgCrF6, CsRb2ScCl6, Cs2YInBr6, Ca2ZnMoO6

### K2MgCo2O4
Space group Cm (No. 8), 18 atoms in the conventional cell
Cell: a = 10.961 Å, b = 3.240 Å, c = 8.512 Å, β = 122.25 °
K ×2; neighbours 7 O at 2.77–3.21 Å
K ×2; neighbours 7 O at 2.67–3.21 Å
Mg ×2; neighbours 4 O at 1.90–2.08 Å
Co ×2; neighbours 4 O at 1.88–2.10 Å
Co ×2; neighbours 4 O at 1.97–2.12 Å
O ×2; neighbours 2 Co at 1.88–2.01 Å, 1 Mg at 1.90 Å, 2 K at 2.76 Å
O ×2; neighbours 2 Co at 1.97 Å, 5 K at 2.67–3.21 Å
O ×2; neighbours 2 Co at 1.98 Å, 1 Mg at 2.08 Å, 5 K at 2.89–3.21 Å
O ×2; neighbours 2 Mg at 1.96 Å, 2 Co at 2.10–2.12 Å, 2 K at 2.81 Å
Volume 127.9 Å³ per formula unit, formation energy -1.627 eV/atom

### KFeF4
Space group Cmcm (No. 63), 24 atoms in the conventional cell
Cell: a = 3.913 Å, b = 12.048 Å, c = 7.606 Å
K ×4; neighbours 9 F at 2.64–3.36 Å
Fe ×4; neighbours 6 F at 1.87–1.96 Å
F ×8; neighbours 1 Fe at 1.87 Å, 3 K at 2.64–2.70 Å
F ×4; neighbours 2 Fe at 1.96 Å, 2 K at 3.36 Å
F ×4; neighbours 2 Fe at 1.96 Å, 1 K at 2.80 Å
Volume 89.7 Å³ per formula unit, formation energy -2.809 eV/atom

### Th3B2C3
Space group P2/m (No. 10), 8 atoms in the conventional cell
Cell: a = 3.722 Å, b = 3.750 Å, c = 9.197 Å, β = 99.93 °
Th ×1; neighbours 6 C at 2.50–2.64 Å, 12 Th at 3.72–3.81 Å
Th ×2; neighbours 5 C at 2.63–2.73 Å, 6 B at 2.85–3.02 Å, 10 Th at 3.72–4.20 Å
B ×2; neighbours 1 C at 1.50 Å, 1 B at 1.67 Å, 6 Th at 2.85–3.02 Å
C ×1; neighbours 6 Th at 2.64–2.73 Å
C ×2; neighbours 1 B at 1.50 Å, 5 Th at 2.50–2.67 Å
Volume 126.4 Å³ per formula unit, formation energy -0.558 eV/atom

### LuTa6Br13O3
Space group I4_122 (No. 98), 184 atoms in the conventional cell
Cell: a = 9.381 Å, c = 54.622 Å
Lu ×8; neighbours 3 O at 2.10–2.18 Å, 4 Br at 2.72–3.76 Å
Ta ×16; neighbours 5 Br at 2.56–2.77 Å
Ta ×16; neighbours 1 O at 1.98 Å, 4 Br at 2.57–2.75 Å, 1 Ta at 2.78 Å
Ta ×16; neighbours 2 O at 1.98–2.02 Å, 3 Br at 2.60–2.79 Å, 2 Ta at 2.78–2.83 Å
Br ×16; neighbours 2 Ta at 2.57–2.60 Å
Br ×16; neighbours 1 Lu at 2.72 Å, 1 Ta at 2.75 Å
Br ×8; neighbours 2 Ta at 2.58 Å
Br ×8; neighbours 2 Ta at 2.77 Å
Br ×16; neighbours 2 Ta at 2.57–2.60 Å
Br ×16; neighbours 2 Ta at 2.56–2.60 Å
Br ×16; neighbours 2 Ta at 2.62 Å
Br ×8; neighbours 2 Ta at 2.79 Å, 2 Lu at 3.76 Å
O ×16; neighbours 2 Ta at 1.98 Å, 1 Lu at 2.18 Å
O ×8; neighbours 2 Ta at 2.02 Å, 1 Lu at 2.10 Å
Volume 600.9 Å³ per formula unit, formation energy -1.571 eV/atom

### Ag3Cd
Space group Pm-3m (No. 221), 4 atoms in the conventional cell
Cell: a = 4.111 Å
Cd ×1; neighbours 12 Ag at 2.91 Å
Ag ×3; neighbours 8 Ag at 2.91 Å, 4 Cd at 2.91 Å
Volume 69.5 Å³ per formula unit, formation energy -0.069 eV/atom
Same arrangement of atoms: Sr3Eu, Mg3Hg, Ba3La, YbPr3

* * *

# Relaxed crystal structure (±0.05 eV per atom)

### Mg14CeB
Space group P1 (No. 1), 16 atoms in the conventional cell
Cell: a = 5.814 Å, b = 7.145 Å, c = 9.529 Å, α = 87.89 °, β = 87.79 °, γ = 69.71 °
Ce ×1 at 0.6244 0.1101 0.1212; neighbours 17 Mg at 3.24–4.27 Å
Mg ×1 at 0.0275 0.3259 0.9682; neighbours 9 Mg at 2.89–3.37 Å, 2 Ce at 3.47–3.61 Å
Mg ×1 at 0.4062 0.1089 0.7255; neighbours 1 B at 2.46 Å, 10 Mg at 2.87–3.50 Å, 1 Ce at 4.03 Å
Mg ×1 at 0.5919 0.6083 0.1532; neighbours 8 Mg at 2.93–3.20 Å, 2 Ce at 3.52–3.66 Å
Mg ×1 at 0.8974 0.5026 0.6552; neighbours 1 B at 2.50 Å, 10 Mg at 2.88–3.37 Å
Mg ×1 at 0.0931 0.5989 0.1893; neighbours 9 Mg at 2.93–3.50 Å, 2 Ce at 3.77–3.83 Å
Mg ×1 at 0.3254 0.7020 0.5834; neighbours 1 B at 2.38 Å, 10 Mg at 3.06–3.51 Å
Mg ×1 at 0.7944 0.3379 0.4000; neighbours 1 B at 2.42 Å, 9 Mg at 2.82–3.51 Å, 1 Ce at 3.51 Å
Mg ×1 at 0.9094 0.0821 0.6995; neighbours 1 B at 2.40 Å, 10 Mg at 2.87–3.38 Å, 1 Ce at 4.27 Å
Mg ×1 at 0.3248 0.3079 0.4361; neighbours 1 B at 2.41 Å, 8 Mg at 2.82–3.27 Å, 1 Ce at 3.50 Å
Mg ×1 at 0.4718 0.4632 0.8594; neighbours 1 B at 2.40 Å, 9 Mg at 3.02–3.38 Å, 1 Ce at 3.40 Å
Mg ×1 at 0.7486 0.8652 0.4343; neighbours 10 Mg at 3.16–3.50 Å, 1 Ce at 3.38 Å
Mg ×1 at 0.7996 0.7620 0.8906; neighbours 9 Mg at 2.88–3.35 Å, 1 Ce at 3.24 Å
Mg ×1 at 0.1949 0.9701 0.2976; neighbours 8 Mg at 3.01–3.35 Å, 2 Ce at 3.37–3.58 Å
Mg ×1 at 0.2241 0.8947 0.9659; neighbours 9 Mg at 2.89–3.21 Å, 2 Ce at 3.57–3.59 Å
B ×1 at 0.5666 0.3603 0.6207; neighbours 7 Mg at 2.38–2.50 Å
Volume 370.9 Å³ per formula unit, formation energy 1.62 eV per formula unit